Average Li voltages between lowest structures, 0 K (calculated, ±0.13 V)

composition without Li: BiO2, BiO3, Bi4O7, Ca2Nb3O10
step: BiO2 to LiBiO2, LiBiO3 to Li3BiO3, Bi4O7 to LiBi4O7, LiCa2Nb3O10 to Li7Ca8Nb12O40
Li per unit of it: 0 to 1, 1 to 3, 0 to 1, 1 to 1.75
voltage against Li metal (V): 3.28, 3.05, 2.84, 1.99


CoCr3P6O24: step Li6CoCr3P6O24 to Li7CoCr3P6O24; Li per unit of it 6 to 7; voltage against Li metal 3.90 V; ± 0.3 V. CoCuP2O8: step Li2CoCuP2O8 to Li5Co2Cu2P4O16; Li per unit of it 2 to 2.5; voltage against Li metal 2.04 V; ± 0.2 V. CoFeO4: step LiCoFeO4 to Li2CoFeO4; Li per unit of it 1 to 2; voltage against Li metal 3.72 V; ± 0.13 V. CoFe3P4O16: step CoFe3P4O16 to Li4CoFe3P4O16; Li per unit of it 0 to 4; voltage against Li metal 3.76 V; ± 0.13 V. CoFe3P6O24: step Li6CoFe3P6O24 to Li7CoFe3P6O24; Li per unit of it 6 to 7; voltage against Li metal 3.87 V; ± 0.3 V. CoHPO5: step LiCoHPO5 to Li2CoHPO5; Li per unit of it 1 to 2; voltage against Li metal 3.47 V; ± 0.14 V.


Average Li voltages between lowest structures, 0 K (±0.17 V)

composition without Li  step                         Li per unit of it  voltage against Li metal (V)
CoH8C2O10               LiCoH8C2O10 to Li2CoH8C2O10  1 to 2             4.45
CoLa4O8                 CoLa4O8 to LiCoLa4O8         0 to 1             4.15


Average Li voltages between lowest structures, 0 K (±0.13 V)

composition without Li: CoMnFeP3O12, CoMnO4, CoMn3O8, CoMn3P4O16
step: CoMnFeP3O12 to Li3CoMnFeP3O12, LiCoMnO4 to Li2CoMnO4, Li2CoMn3O8 to Li4CoMn3O8, CoMn3P4O16 to Li4CoMn3P4O16
Li per unit of it: 0 to 3, 1 to 2, 2 to 4, 0 to 4
voltage against Li metal (V): 4.09, 2.69, 2.79, 4.26